Crystal structures (calculated, from a machine-learned potential, ±3 kJ/mol per atom)

### LiSr2SiO4F
Space group P2_1/m (No. 11), 18 atoms in the conventional cell
Cell: a = 6.516 Å, b = 5.370 Å, c = 6.906 Å, β = 112.55 °
Sr ×2 at 0.8402 0.2500 0.6274
Sr ×2 at 0.6347 0.7500 0.9004
Li ×2 at 0.8533 0.2500 0.1186
Si ×2 at 0.6548 0.7500 0.3352
O ×4 at 0.7770 0.5064 0.2886
O ×2 at 0.3397 0.2500 0.4298
O ×2 at 0.4031 0.7500 0.1560
F ×2 at 0.0000 0.0000 0.0000
Volume 111.6 Å³ per formula unit, formation energy -2934 kJ/mol

### Li2SnO2F6
Space group C2/m (No. 12), 22 atoms in the conventional cell
Cell: a = 8.492 Å, b = 6.992 Å, c = 4.717 Å, β = 90.74 °
Li ×4 at 0.7500 0.7500 0.5000
Sn ×2 at 0.5000 0.5000 0.0000
O ×4 at 0.0537 0.5000 0.5842
F ×8 at 0.8792 0.8020 0.8041
F ×4 at 0.6568 0.5000 0.6949
Volume 140.0 Å³ per formula unit, formation energy -2508 kJ/mol


Crystal structures (±4 kJ/mol per atom)

LiSr3Ta4O12F2
Space group R-3m (No. 166), 66 atoms in the conventional cell
Cell: a = 7.504 Å, c = 17.650 Å
Sr ×9; neighbours 2 F at 2.41 Å, 6 O at 2.58–2.64 Å
Li ×3; neighbours 2 F at 1.87 Å
Ta ×9; neighbours 6 O at 1.98 Å
Ta ×3; neighbours 6 O at 2.05 Å
O ×18; neighbours 2 Ta at 1.98–2.05 Å, 2 Sr at 2.58 Å
O ×18; neighbours 2 Ta at 1.98 Å, 1 Sr at 2.64 Å
F ×6; neighbours 1 Li at 1.87 Å, 3 Sr at 2.41 Å
Volume 286.9 Å³ per formula unit, formation energy -7019 kJ/mol

---

LiSrTa2O6F
Space group Imma (No. 74), 44 atoms in the conventional cell
Cell: a = 7.324 Å, b = 7.425 Å, c = 10.398 Å
Sr ×4; neighbours 2 F at 2.43 Å, 6 O at 2.62 Å
Li ×4; neighbours 2 F at 2.11 Å
Ta ×4; neighbours 6 O at 1.96 Å
Ta ×4; neighbours 6 O at 1.96 Å
O ×16; neighbours 2 Ta at 1.96 Å, 1 Sr at 2.62 Å
O ×4; neighbours 2 Ta at 1.98 Å, 2 Sr at 2.62 Å
O ×4; neighbours 2 Ta at 1.96 Å
F ×4; neighbours 2 Li at 2.11 Å, 2 Sr at 2.43 Å
Volume 141.4 Å³ per formula unit, formation energy -3447 kJ/mol

---

Li2Th5OF22
Space group P42_12 (No. 90), 60 atoms in the conventional cell
Cell: a = 11.088 Å, c = 6.853 Å
Li ×4; neighbours 6 F at 1.71–1.95 Å
Th ×4; neighbours 9 F at 2.28–2.44 Å
Th ×4; neighbours 9 F at 2.28–2.44 Å
Th ×2; neighbours 8 F at 2.35 Å
O ×2
F ×8; neighbours 2 Th at 2.31–2.35 Å
F ×8; neighbours 1 Li at 1.87 Å, 2 Th at 2.44 Å
F ×8; neighbours 1 Li at 1.95 Å, 2 Th at 2.44 Å
F ×8; neighbours 2 Th at 2.31–2.35 Å
F ×8; neighbours 2 Th at 2.28 Å
F ×2; neighbours 2 Li at 1.71 Å, 2 Th at 2.44 Å
F ×2; neighbours 2 Li at 1.71 Å, 2 Th at 2.44 Å
Volume 421.3 Å³ per formula unit, formation energy -11416 kJ/mol

---

Li2V2O5F2
Space group P-1 (No. 2), 22 atoms in the conventional cell
Cell: a = 5.533 Å, b = 5.967 Å, c = 9.749 Å, α = 75.81 °, β = 85.87 °, γ = 64.13 °
Li ×2; neighbours 2 F at 1.81–1.94 Å, 2 O at 2.00 Å
Li ×2; neighbours 1 F at 1.91 Å, 4 O at 1.98–2.11 Å
V ×2; neighbours 4 O at 1.60–1.94 Å, 1 F at 1.93 Å, 1 V at 2.82 Å
V ×2; neighbours 4 O at 1.61–2.00 Å, 1 F at 1.84 Å, 1 V at 2.81 Å
O ×2; neighbours 2 V at 1.79–1.94 Å, 2 Li at 2.08–2.11 Å
O ×2; neighbours 1 V at 1.61 Å, 1 Li at 2.00 Å
O ×2; neighbours 2 V at 1.78–1.85 Å, 1 Li at 1.98 Å
O ×2; neighbours 2 V at 1.72–2.00 Å, 1 Li at 2.00 Å
O ×2; neighbours 1 V at 1.60 Å, 1 Li at 2.05 Å
F ×2; neighbours 2 Li at 1.91–1.94 Å, 1 V at 1.93 Å
F ×2; neighbours 1 Li at 1.81 Å, 1 V at 1.84 Å
Volume 140.3 Å³ per formula unit, formation energy -2678 kJ/mol